Relaxed crystal structures (computed, machine-learned potential, ±1.2 kcal/mol per atom)

### RbH
Space group Fm-3m (No. 225), 8 atoms in the conventional cell
Cell: a = 5.924 Å
Rb ×4 at 0.0000 0.0000 0.0000
H ×4 at 0.0000 0.0000 0.5000
Volume 52.0 Å³ per formula unit, formation energy -11 kcal/mol

### KMgC2O10
Space group P1 (No. 1), 14 atoms in the conventional cell
Cell: a = 5.045 Å, b = 5.773 Å, c = 7.314 Å, α = 96.54 °, β = 102.23 °, γ = 103.29 °
K ×1 at 0.9658 0.9093 0.0553
Mg ×1 at 0.8589 0.7743 0.5534
C ×1 at 0.6975 0.2172 0.3639
C ×1 at 0.3501 0.8119 0.6569
O ×1 at 0.3719 0.5879 0.1312
O ×1 at 0.3768 0.3255 0.7527
O ×1 at 0.7112 0.4151 0.4556
O ×1 at 0.2338 0.7917 0.4794
O ×1 at 0.6158 0.3630 0.8437
O ×1 at 0.1455 0.4502 0.1126
O ×1 at 0.8298 0.0631 0.4113
O ×1 at 0.1913 0.8132 0.7739
O ×1 at 0.6127 0.8308 0.7167
O ×1 at 0.5387 0.1465 0.1934
Volume 199.6 Å³ per formula unit, formation energy -412 kcal/mol

### LiMg6Ti
Space group P4/mmm (No. 123), 8 atoms in the conventional cell
Cell: a = 6.241 Å, c = 4.371 Å
Li ×1 at 0.0000 0.0000 0.5000
Mg ×2 at 0.0000 0.5000 0.5000
Mg ×4 at 0.7437 0.7437 0.0000
Ti ×1 at 0.5000 0.5000 0.5000
Volume 170.3 Å³ per formula unit, formation energy 12 kcal/mol

### MgNb2S4Br4
Space group P1 (No. 1), 11 atoms in the conventional cell
Cell: a = 6.522 Å, b = 6.732 Å, c = 7.378 Å, α = 109.60 °, β = 91.05 °, γ = 110.08 °
Mg ×1 at 0.0379 0.3039 0.5404
Nb ×1 at 0.9577 0.8040 0.9645
Nb ×1 at 0.0520 0.2481 0.0532
S ×1 at 0.3109 0.0866 0.0923
S ×1 at 0.7271 0.9581 0.8141
S ×1 at 0.8137 0.0316 0.2289
S ×1 at 0.0158 0.9833 0.7030
Br ×1 at 0.7204 0.4222 0.6539
Br ×1 at 0.2929 0.5674 0.3956
Br ×1 at 0.8180 0.5327 0.1600
Br ×1 at 0.2535 0.5619 0.8942
Volume 283.4 Å³ per formula unit, formation energy -265 kcal/mol

### C2H7N9O2
Space group P2_1/c (No. 14), 80 atoms in the conventional cell
Cell: a = 6.758 Å, b = 6.302 Å, c = 17.611 Å, β = 103.20 °
H ×4 at 0.1783 0.2522 0.6225
H ×4 at 0.7688 0.5387 0.5555
H ×4 at 0.6037 0.2635 0.8871
H ×4 at 0.2725 0.4801 0.6778
H ×4 at 0.6226 0.2434 0.9858
H ×4 at 0.7713 0.5790 0.0292
H ×4 at 0.9979 0.3233 0.9583
C ×4 at 0.2649 0.4895 0.5617
C ×4 at 0.7265 0.3068 0.7005
N ×4 at 0.8176 0.4751 0.7518
N ×4 at 0.2342 0.4015 0.6260
N ×4 at 0.7130 0.3143 0.6245
N ×4 at 0.6504 0.1313 0.7241
N ×4 at 0.6224 0.1313 0.5990
N ×4 at 0.1394 0.3210 0.9936
N ×4 at 0.7799 0.6159 0.5057
N ×4 at 0.6638 0.1875 0.9379
N ×4 at 0.5848 0.0226 0.6583
O ×4 at 0.1413 0.1391 0.7783
O ×4 at 0.8476 0.4437 0.8222
Volume 182.5 Å³ per formula unit, formation energy 12 kcal/mol

### Ca4Be3AlH2Si9O28
Space group C2/m (No. 12), 188 atoms in the conventional cell
Cell: a = 4.951 Å, b = 23.105 Å, c = 19.397 Å, β = 90.67 °
Ca ×8 at 0.2481 0.4164 0.3479
Ca ×8 at 0.2280 0.4174 0.1555
Be ×8 at 0.6704 0.3757 0.2504
Be ×4 at 0.3038 0.0000 0.1017
Al ×4 at 0.0000 0.4041 0.5000
Si ×4 at 0.5000 0.3289 0.5000
Si ×4 at 0.5000 0.3304 0.0000
Si ×4 at 0.2214 0.0000 0.2468
Si ×8 at 0.6415 0.2860 0.3569
Si ×8 at 0.6299 0.2861 0.1452
Si ×4 at 0.0000 0.4091 0.0000
Si ×4 at 0.7688 0.5000 0.3949
H ×8 at 0.0590 0.3387 0.2526
O ×8 at 0.6376 0.2909 0.4402
O ×8 at 0.6151 0.2918 0.0619
O ×8 at 0.9987 0.3785 0.2511
O ×4 at 0.4514 0.5000 0.3863
O ×4 at 0.4765 0.5000 0.1156
O ×4 at 0.9168 0.5000 0.3170
O ×4 at 0.9257 0.5000 0.1821
O ×8 at 0.8930 0.4420 0.4280
O ×8 at 0.9117 0.4423 0.0675
O ×8 at 0.5597 0.3454 0.3202
O ×8 at 0.5490 0.3454 0.1808
O ×8 at 0.9444 0.2674 0.3346
O ×8 at 0.9365 0.2679 0.1660
O ×8 at 0.5374 0.4418 0.2484
O ×8 at 0.2685 0.3677 0.4625
O ×8 at 0.2544 0.3696 0.0304
Volume 554.6 Å³ per formula unit, formation energy -3381 kcal/mol

### RbMgPO4
Space group P-1 (No. 2), 28 atoms in the conventional cell
Cell: a = 5.389 Å, b = 8.706 Å, c = 9.279 Å, α = 90.02 °, β = 91.27 °, γ = 90.15 °
Rb ×2 at 0.2453 0.0020 0.2816
Rb ×2 at 0.2524 0.5016 0.2165
Mg ×2 at 0.2399 0.6875 0.5809
Mg ×2 at 0.2643 0.1871 0.9201
P ×2 at 0.7365 0.7053 0.4153
P ×2 at 0.7669 0.2054 0.0834
O ×2 at 0.6320 0.7607 0.2696
O ×2 at 0.8688 0.2538 0.2320
O ×2 at 0.7449 0.5304 0.4156
O ×2 at 0.7539 0.0307 0.0760
O ×2 at 0.9999 0.7690 0.4421
O ×2 at 0.5061 0.2720 0.0565
O ×2 at 0.4343 0.2374 0.4653
O ×2 at 0.0575 0.7336 0.0321
Volume 108.8 Å³ per formula unit, formation energy -460 kcal/mol

### Cu2S3O12
Space group R-3 (No. 148), 102 atoms in the conventional cell
Cell: a = 7.947 Å, c = 21.893 Å
Cu ×6 at 0.0000 0.0000 0.1439
Cu ×6 at 0.3333 0.6667 0.0119
S ×18 at 0.6666 0.6253 0.0828
O ×18 at 0.2330 0.1362 0.2968
O ×18 at 0.6572 0.5372 0.1423
O ×18 at 0.7858 0.8380 0.0878
O ×18 at 0.4682 0.5709 0.0652
Volume 199.6 Å³ per formula unit, formation energy -435 kcal/mol